Crystal structures (calculated, ±1.2 kcal/mol per atom)

NbAsO4
Space group Pna2_1 (No. 33), 24 atoms in the conventional cell
Cell: a = 5.447 Å, b = 4.906 Å, c = 11.763 Å
Nb ×4 at 0.5963 0.9814 0.0033; neighbours 6 O at 1.81–2.21 Å
As ×4 at 0.5764 0.5907 0.2554; neighbours 3 O at 1.76–1.88 Å
O ×4 at 0.5834 0.3018 0.4408; neighbours 2 Nb at 1.85–2.09 Å
O ×4 at 0.6504 0.7864 0.5394; neighbours 2 Nb at 1.81–2.08 Å
O ×4 at 0.6359 0.1746 0.8348; neighbours 2 As at 1.87 Å, 1 Nb at 2.21 Å
O ×4 at 0.6617 0.8377 0.1542; neighbours 1 As at 1.76 Å, 1 Nb at 1.94 Å
Volume 78.6 Å³ per formula unit, formation energy -304 kcal/mol

CaSi2
Space group R-3m (No. 166), 9 atoms in the conventional cell
Cell: a = 3.814 Å, c = 15.775 Å
Ca ×3 at 0.0000 0.0000 0.0000; neighbours 8 Si at 3.07–3.12 Å, 6 Ca at 3.81 Å
Si ×6 at 0.6667 0.3333 0.1357; neighbours 3 Si at 2.41 Å, 4 Ca at 3.07–3.12 Å
Volume 66.2 Å³ per formula unit, formation energy -26 kcal/mol

GaV2O5
Space group P-1 (No. 2), 48 atoms in the conventional cell
Cell: a = 5.991 Å, b = 8.972 Å, c = 9.754 Å, α = 95.04 °, β = 107.88 °, γ = 99.51 °
V ×2 at 0.9313 0.0259 0.3492; neighbours 6 O at 1.93–2.14 Å
V ×2 at 0.4315 0.0340 0.3483; neighbours 6 O at 1.78–2.08 Å
V ×1 at 0.0000 0.0000 0.0000; neighbours 6 O at 1.95–2.03 Å
V ×1 at 0.5000 0.0000 0.0000; neighbours 6 O at 1.96–2.03 Å
V ×2 at 0.7968 0.3806 0.3865; neighbours 6 O at 1.89–2.10 Å
V ×2 at 0.8647 0.3542 0.0521; neighbours 6 O at 1.74–2.14 Å
V ×2 at 0.3623 0.3537 0.0506; neighbours 6 O at 1.74–2.14 Å
Ga ×2 at 0.9360 0.3089 0.7230; neighbours 4 O at 1.79–1.87 Å
Ga ×2 at 0.4394 0.3119 0.7225; neighbours 4 O at 1.79–1.87 Å
Ga ×2 at 0.2897 0.3814 0.3874; neighbours 6 O at 1.91–2.04 Å
O ×2 at 0.7410 0.0008 0.5014; neighbours 4 V at 2.05–2.14 Å
O ×2 at 0.6070 0.0242 0.2128; neighbours 3 V at 1.93–1.99 Å
O ×2 at 0.1184 0.0233 0.2117; neighbours 3 V at 1.92–2.00 Å
O ×2 at 0.1482 0.2001 0.6960; neighbours 2 Ga at 1.79 Å, 1 V at 1.98 Å
O ×2 at 0.6453 0.1973 0.6963; neighbours 2 Ga at 1.79 Å, 1 V at 2.03 Å
O ×2 at 0.2924 0.1559 0.0061; neighbours 3 V at 1.74–2.03 Å
O ×2 at 0.7939 0.1564 0.0110; neighbours 3 V at 1.74–2.03 Å
O ×2 at 0.5022 0.2373 0.3896; neighbours 2 V at 1.78–2.01 Å, 1 Ga at 1.96 Å
O ×2 at 0.0107 0.2465 0.3934; neighbours 2 V at 1.89–1.93 Å, 1 Ga at 1.91 Å
O ×2 at 0.0577 0.4010 0.9180; neighbours 1 Ga at 1.87 Å, 3 V at 2.02–2.14 Å
O ×2 at 0.5598 0.4015 0.9182; neighbours 1 Ga at 1.87 Å, 3 V at 2.03–2.14 Å
O ×2 at 0.1854 0.3746 0.1804; neighbours 2 V at 1.90 Å, 1 Ga at 1.91 Å
O ×2 at 0.6821 0.3777 0.1804; neighbours 3 V at 1.91 Å
O ×2 at 0.9091 0.4562 0.6020; neighbours 2 Ga at 1.84–2.04 Å, 2 V at 2.02–2.06 Å
O ×2 at 0.4175 0.4589 0.6008; neighbours 3 Ga at 1.84–2.04 Å, 1 V at 2.10 Å
Volume 81.1 Å³ per formula unit, formation energy -452 kcal/mol